## Crystal structure (calculated, from a machine-learned potential, ±0.7 kcal/mol per atom)

### Cu3NiPbSe4
Space group P-43m (No. 215), 9 atoms in the conventional cell
Cell: a = 5.837 Å
Cu ×3; neighbours 4 Se at 2.47 Å
Ni ×1; neighbours 4 Se at 2.32 Å
Pb ×1; neighbours 4 Se at 2.74 Å
Se ×4; neighbours 1 Ni at 2.32 Å, 3 Cu at 2.47 Å, 1 Pb at 2.74 Å
Volume 198.8 Å³ per formula unit, formation energy -39 kcal/mol
Same arrangement of atoms: KCu3ZrSe4, MgCu3AlSe4, NaCu3NiSe4, CdCu3CrSe4


## Crystal structures (±0.05 eV per atom)

### NiPdCu
Space group P3m1 (No. 156), 3 atoms in the conventional cell
Cell: a = 2.628 Å, c = 6.256 Å
Cu ×1 at 0.0000 0.0000 0.0094
Ni ×1 at 0.6667 0.3333 0.3258
Pd ×1 at 0.3333 0.6667 0.6648
Volume 37.4 Å³ per formula unit, formation energy 0.02 eV per formula unit

### CuNi3S8
Space group R-3 (No. 148), 36 atoms in the conventional cell
Cell: a = 8.046 Å, c = 9.820 Å
Cu ×3 at 0.0000 0.0000 0.0000
Ni ×9 at 0.1667 0.8333 0.3333
S ×6 at 0.3333 0.6667 0.2720
S ×18 at 0.9731 0.2400 0.1338
Volume 183.5 Å³ per formula unit, formation energy -4.50 eV per formula unit

### Cu4NiSi2S7
Space group P1 (No. 1), 14 atoms in the conventional cell
Cell: a = 5.286 Å, b = 6.307 Å, c = 8.160 Å, α = 97.38 °, β = 91.30 °, γ = 114.29 °
Cu ×1 at 0.8747 0.7247 0.0611
Cu ×1 at 0.1627 0.2835 0.9367
Cu ×1 at 0.2955 0.5759 0.3600
Cu ×1 at 0.7156 0.4168 0.6390
Si ×1 at 0.4099 0.8547 0.7867
Si ×1 at 0.5746 0.1535 0.2170
Ni ×1 at 0.9851 0.9700 0.4905
S ×1 at 0.0618 0.5765 0.8523
S ×1 at 0.5979 0.7217 0.5965
S ×1 at 0.3178 0.1284 0.7131
S ×1 at 0.7290 0.0087 1.0000
S ×1 at 0.2111 0.8773 0.2782
S ×1 at 0.4972 0.4338 0.1531
S ×1 at 0.8926 0.2746 0.4159
Volume 245.0 Å³ per formula unit, formation energy -8.34 eV per formula unit

### Cu2NiSnS4
Space group P1 (No. 1), 8 atoms in the conventional cell
Cell: a = 5.263 Å, b = 5.407 Å, c = 6.521 Å, α = 66.99 °, β = 66.53 °, γ = 89.81 °
Cu ×1 at 0.0017 0.9962 0.0005
Cu ×1 at 0.7478 0.2662 0.4949
Ni ×1 at 0.5221 0.4985 0.9987
Sn ×1 at 0.2454 0.7455 0.5035
S ×1 at 0.3727 0.3624 0.7688
S ×1 at 0.1283 0.6166 0.2331
S ×1 at 0.8532 0.8878 0.7520
S ×1 at 0.6288 0.1268 0.2483
Volume 154.1 Å³ per formula unit, formation energy -3.56 eV per formula unit